# Crystal structure (calculated, ±0.03 eV per atom)

### Co2VO4
Space group Cm (No. 8), 168 atoms in the conventional cell
Cell: a = 10.233 Å, b = 5.913 Å, c = 28.880 Å, β = 90.42 °
V: neighbours 4 to 6 O at 1.78–2.15 Å
Co: neighbours 4 to 6 O at 1.89–2.16 Å
O: neighbours 0 to 2 V at 1.78–2.15 Å, 2 to 4 Co at 1.89–2.16 Å
Volume 72.8 Å³ per formula unit, formation energy -12.57 eV per formula unit